Crystal structures (calculated, ±0.05 eV/atom)

### IrTe2
Space group Pnma (No. 62), 12 atoms in the conventional cell
Cell: a = 13.375 Å, b = 3.980 Å, c = 5.312 Å
Te ×4 at 0.4514 0.7500 0.7567; neighbours 3 Ir at 2.66–2.72 Å, 1 Te at 3.13 Å
Te ×4 at 0.3071 0.7500 0.2930; neighbours 3 Ir at 2.60 Å, 1 Te at 3.13 Å
Ir ×4 at 0.8668 0.2500 0.4883; neighbours 6 Te at 2.60–2.72 Å
Volume 70.7 Å³ per formula unit, formation energy -0.299 eV/atom

### ZnSb2O6
Space group Pmn2_1 (No. 31), 18 atoms in the conventional cell
Cell: a = 7.439 Å, b = 5.341 Å, c = 5.103 Å
Zn ×2 at 0.5000 0.3150 0.5237; neighbours 6 O at 2.02–2.29 Å
Sb ×4 at 0.2514 0.7551 0.5032; neighbours 6 O at 1.95–2.01 Å
O ×4 at 0.6845 0.0665 0.6785; neighbours 2 Sb at 1.95–1.98 Å, 1 Zn at 2.07 Å
O ×4 at 0.3165 0.5386 0.7965; neighbours 2 Sb at 1.95 Å, 1 Zn at 2.29 Å
O ×2 at 0.5000 0.2146 0.1415; neighbours 2 Sb at 2.01 Å, 1 Zn at 2.02 Å
O ×2 at 0.5000 0.6961 0.3885; neighbours 2 Sb at 1.97 Å, 1 Zn at 2.15 Å
Volume 101.4 Å³ per formula unit, formation energy -1.599 eV/atom

### YMn6Sn4Ge2
Space group P6/mmm (No. 191), 13 atoms in the conventional cell
Cell: a = 5.353 Å, c = 8.680 Å
Y ×1 at 0.0000 0.0000 0.0000; neighbours 2 Sn at 2.91 Å, 6 Ge at 3.09 Å, 12 Mn at 3.36 Å
Mn ×6 at 0.5000 0.0000 0.2339; neighbours 2 Ge at 2.55 Å, 4 Mn at 2.68 Å, 4 Sn at 2.78–2.82 Å, 2 Y at 3.36 Å
Sn ×2 at 0.3333 0.6667 0.5000; neighbours 6 Mn at 2.78 Å, 9 Sn at 3.09–3.40 Å
Sn ×2 at 0.0000 0.0000 0.3354; neighbours 6 Mn at 2.82 Å, 7 Sn at 2.86–3.40 Å, 1 Y at 2.91 Å
Ge ×2 at 0.3333 0.6667 0.0000; neighbours 6 Mn at 2.55 Å, 3 Y at 3.09 Å
Volume 215.4 Å³ per formula unit, formation energy -0.305 eV/atom
Same arrangement of atoms: TmMn6Sn4Ge2, TmMn6Ga2Sn4, TbMn6Sn4Ge2, ErMn6Sn4Ge2